## Crystal structures (calculated, ±0.03 eV per atom)

FeCl6
Space group P1 (No. 1), 7 atoms in the conventional cell
Cell: a = 3.383 Å, b = 5.410 Å, c = 20.478 Å, α = 92.97 °, β = 92.47 °, γ = 90.34 °
Fe ×1; neighbours 5 Cl at 2.14–2.37 Å
Cl ×1; neighbours 2 Fe at 2.37 Å
Cl ×1
Cl ×1; neighbours 1 Cl at 1.99 Å
Cl ×1; neighbours 2 Fe at 2.37 Å
Cl ×1; neighbours 1 Cl at 1.99 Å
Cl ×1; neighbours 1 Fe at 2.14 Å
Volume 373.9 Å³ per formula unit, formation energy -2.92 eV per formula unit

FeCl3
Space group P-3 (No. 147), 96 atoms in the conventional cell
Cell: a = 6.036 Å, c = 68.982 Å
Fe ×2; neighbours 6 Cl at 2.37 Å
Fe ×2; neighbours 6 Cl at 2.37 Å
Fe ×2; neighbours 6 Cl at 2.37 Å
Fe ×2; neighbours 6 Cl at 2.37 Å
Fe ×2; neighbours 6 Cl at 2.37 Å
Fe ×2; neighbours 6 Cl at 2.37 Å
Fe ×2; neighbours 6 Cl at 2.37 Å
Fe ×2; neighbours 6 Cl at 2.37 Å
Fe ×2; neighbours 6 Cl at 2.37 Å
Fe ×2; neighbours 6 Cl at 2.37 Å
Fe ×2; neighbours 6 Cl at 2.37 Å
Fe ×2; neighbours 6 Cl at 2.37 Å
Cl ×6; neighbours 2 Fe at 2.37 Å
Cl ×6; neighbours 2 Fe at 2.37 Å
Cl ×6; neighbours 2 Fe at 2.37 Å
Cl ×6; neighbours 2 Fe at 2.37 Å
Cl ×6; neighbours 2 Fe at 2.37 Å
Cl ×6; neighbours 2 Fe at 2.37 Å
Cl ×6; neighbours 2 Fe at 2.37 Å
Cl ×6; neighbours 2 Fe at 2.37 Å
Cl ×6; neighbours 2 Fe at 2.37 Å
Cl ×6; neighbours 2 Fe at 2.37 Å
Cl ×6; neighbours 2 Fe at 2.37 Å
Cl ×6; neighbours 2 Fe at 2.37 Å
Volume 90.7 Å³ per formula unit, formation energy -4.24 eV per formula unit

FeCl
Space group Pm-3m (No. 221), 2 atoms in the conventional cell
Cell: a = 3.142 Å
Fe ×1; neighbours 8 Cl at 2.72 Å
Cl ×1; neighbours 8 Fe at 2.72 Å
Volume 31.0 Å³ per formula unit, formation energy 0.19 eV per formula unit
Same arrangement of atoms: HfN, AgI, NpN, HgTe

FeCl2
Space group R-3m (No. 166), 9 atoms in the conventional cell
Cell: a = 3.576 Å, c = 17.406 Å
Fe ×3; neighbours 6 Cl at 2.47 Å
Cl ×6; neighbours 3 Fe at 2.47 Å
Volume 64.2 Å³ per formula unit, formation energy -3.58 eV per formula unit
Same arrangement of atoms: MnCl2, ZnBr2, NiI2, PbI2

---

## Crystal structure

FeCl2
Space group P-3m1 (No. 164), 3 atoms in the conventional cell
Cell: a = 3.575 Å, c = 5.776 Å
Fe ×1 at 0.0000 0.0000 0.0000
Cl ×2 at 0.6667 0.3333 0.7641
Volume 63.9 Å³ per formula unit, formation energy -3.58 eV per formula unit